# Relaxed crystal structures (calculated, ±3 kJ/mol per atom)

Cs2TiP4O13
Space group P-1 (No. 2), 40 atoms in the conventional cell
Cell: a = 5.106 Å, b = 7.927 Å, c = 15.611 Å, α = 84.09 °, β = 84.04 °, γ = 80.54 °
Cs ×2 at 0.6736 0.7465 0.9880; neighbours 11 O at 3.03–3.71 Å
Cs ×2 at 0.2646 0.3012 0.5302; neighbours 11 O at 2.92–3.98 Å
Ti ×2 at 0.4421 0.0608 0.2614; neighbours 6 O at 1.91–1.97 Å
P ×2 at 0.8752 0.2246 0.3525; neighbours 4 O at 1.47–1.61 Å
P ×2 at 0.6664 0.4099 0.1941; neighbours 4 O at 1.46–1.59 Å
P ×2 at 0.3131 0.6741 0.2872; neighbours 4 O at 1.46–1.59 Å
P ×2 at 0.0165 0.9040 0.1631; neighbours 4 O at 1.47–1.63 Å
O ×2 at 0.7113 0.0874 0.3340; neighbours 1 P at 1.54 Å, 1 Ti at 1.92 Å, 2 Cs at 3.55–3.98 Å
O ×2 at 0.7839 0.3075 0.4328; neighbours 1 P at 1.47 Å, 3 Cs at 2.92–3.18 Å
O ×2 at 0.8532 0.3658 0.2702; neighbours 2 P at 1.58–1.61 Å
O ×2 at 0.1703 0.1463 0.3483; neighbours 1 P at 1.53 Å, 1 Ti at 1.93 Å, 1 Cs at 3.32 Å
O ×2 at 0.5135 0.5971 0.2105; neighbours 2 P at 1.59 Å, 1 Cs at 3.61 Å
O ×2 at 0.8129 0.4204 0.1085; neighbours 1 P at 1.46 Å, 3 Cs at 3.06–3.53 Å
O ×2 at 0.4589 0.2901 0.2081; neighbours 1 P at 1.52 Å, 1 Ti at 1.93 Å, 1 Cs at 3.25 Å
O ×2 at 0.4314 0.8267 0.3097; neighbours 1 P at 1.52 Å, 1 Ti at 1.94 Å, 1 Cs at 3.07 Å
O ×2 at 0.0538 0.7494 0.2403; neighbours 2 P at 1.58–1.63 Å, 1 Cs at 3.79 Å
O ×2 at 0.2597 0.5479 0.3593; neighbours 1 P at 1.46 Å, 3 Cs at 3.14–3.54 Å
O ×2 at 0.1190 0.8398 0.0789; neighbours 1 P at 1.47 Å, 3 Cs at 3.03–3.63 Å
O ×2 at 0.7184 0.9702 0.1726; neighbours 1 P at 1.52 Å, 1 Ti at 1.97 Å, 2 Cs at 3.58–3.71 Å
O ×2 at 0.1718 0.0394 0.1892; neighbours 1 P at 1.54 Å, 1 Ti at 1.91 Å, 1 Cs at 3.19 Å
Volume 308.7 Å³ per formula unit, formation energy -5150 kJ/mol

---

Cs2TiP2O8
Space group Pnma (No. 62), 52 atoms in the conventional cell
Cell: a = 13.132 Å, b = 7.250 Å, c = 9.610 Å
Cs ×4 at 0.6057 0.7500 0.0876; neighbours 11 O at 3.01–3.93 Å
Cs ×4 at 0.0967 0.2500 0.1283; neighbours 12 O at 3.00–3.94 Å
Ti ×4 at 0.7094 0.7500 0.5191; neighbours 5 O at 1.64–1.98 Å
P ×8 at 0.1533 0.0469 0.7268; neighbours 4 O at 1.48–1.62 Å
O ×8 at 0.7168 0.0638 0.9062; neighbours 1 P at 1.53 Å, 1 Ti at 1.98 Å, 2 Cs at 3.22–3.36 Å
O ×4 at 0.5932 0.7500 0.4557; neighbours 1 Ti at 1.64 Å, 4 Cs at 3.00–3.71 Å
O ×8 at 0.7154 0.5615 0.6666; neighbours 1 P at 1.53 Å, 1 Ti at 1.97 Å, 3 Cs at 3.35–3.94 Å
O ×8 at 0.9519 0.4814 0.2986; neighbours 1 P at 1.48 Å, 3 Cs at 3.01–3.33 Å
O ×4 at 0.3481 0.7500 0.2958; neighbours 2 P at 1.62 Å, 3 Cs at 3.28–3.93 Å
Volume 228.7 Å³ per formula unit, formation energy -3467 kJ/mol

---

Cs2TiV3P3O18
Space group P6cc (No. 184), 108 atoms in the conventional cell
Cell: a = 13.691 Å, c = 9.443 Å
Cs ×2 at 0.0000 0.0000 0.0923; neighbours 18 O at 3.18–3.83 Å
Cs ×6 at 0.5000 0.0000 0.5495; neighbours 14 O at 3.00–3.65 Å
Ti ×4 at 0.3333 0.6667 0.5423; neighbours 6 O at 1.92 Å
V ×12 at 0.9694 0.7373 0.3410; neighbours 5 O at 1.59–1.96 Å
P ×12 at 0.1983 0.7240 0.2934; neighbours 4 O at 1.53 Å
O ×12 at 0.7782 0.4509 0.9244; neighbours 1 P at 1.53 Å, 1 Ti at 1.92 Å, 1 Cs at 3.01 Å
O ×12 at 0.2320 0.9716 0.5094; neighbours 1 V at 1.59 Å, 2 Cs at 3.48–3.51 Å
O ×12 at 0.3901 0.0714 0.2916; neighbours 1 P at 1.53 Å, 1 V at 1.96 Å, 2 Cs at 3.15–3.26 Å
O ×12 at 0.8784 0.0943 0.7917; neighbours 2 V at 1.72–1.89 Å, 2 Cs at 3.18–3.83 Å
O ×12 at 0.7300 0.5830 0.7967; neighbours 1 P at 1.53 Å, 1 V at 1.95 Å, 2 Cs at 3.62–3.65 Å
O ×12 at 0.2243 0.6774 0.1605; neighbours 1 P at 1.53 Å, 1 Ti at 1.93 Å, 1 Cs at 3.00 Å
Volume 383.2 Å³ per formula unit, formation energy -6813 kJ/mol

---

CsTmP2O7
Space group P2_1/c (No. 14), 44 atoms in the conventional cell
Cell: a = 7.840 Å, b = 10.805 Å, c = 8.707 Å, β = 104.40 °
Cs ×4 at 0.3032 0.8113 0.4464; neighbours 11 O at 3.05–4.03 Å
Tm ×4 at 0.2643 0.4012 0.2457; neighbours 6 O at 2.18–2.24 Å
P ×4 at 0.0713 0.1316 0.3160; neighbours 4 O at 1.51–1.61 Å
P ×4 at 0.3679 0.0964 0.1776; neighbours 4 O at 1.50–1.61 Å
O ×4 at 0.8901 0.0736 0.2723; neighbours 1 P at 1.51 Å, 1 Tm at 2.21 Å, 2 Cs at 3.33–3.42 Å
O ×4 at 0.4153 0.2262 0.2411; neighbours 1 P at 1.52 Å, 1 Tm at 2.24 Å, 2 Cs at 3.07–3.19 Å
O ×4 at 0.0605 0.2676 0.2732; neighbours 1 P at 1.51 Å, 1 Tm at 2.21 Å, 1 Cs at 3.05 Å
O ×4 at 0.1726 0.1050 0.4840; neighbours 1 P at 1.51 Å, 1 Tm at 2.21 Å, 2 Cs at 3.38–4.03 Å
O ×4 at 0.3514 0.4133 0.5027; neighbours 1 P at 1.50 Å, 1 Tm at 2.18 Å, 1 Cs at 3.58 Å
O ×4 at 0.1771 0.0628 0.2035; neighbours 2 P at 1.61 Å, 1 Cs at 3.43 Å
O ×4 at 0.5061 0.5017 0.2268; neighbours 1 P at 1.52 Å, 1 Tm at 2.23 Å, 2 Cs at 3.14–3.26 Å
Volume 178.6 Å³ per formula unit, formation energy -3231 kJ/mol